NaTl2In polymorphs (calculated, ±7 meV/atom)

a) P1, 104.6 Å³ per formula unit, energy above the lowest 38 meV/atom; a = 3.410 Å, b = 5.675 Å, c = 5.742 Å, α = 99.1 °, β = 90.2 °, γ = 107.2 °
   Na (1.000, 0.875, 0.989): 7 Tl at 3.21–3.36 Å, 3 In at 3.35 Å, 2 Na at 3.41 Å
   Tl (0.500, 0.873, 0.487): 3 In at 3.20–3.28 Å, 4 Na at 3.32–3.36 Å, 5 Tl at 3.34–3.41 Å
   Tl (0.252, 0.376, 0.762): 3 Na at 3.21–3.28 Å, 4 In at 3.33–3.35 Å, 5 Tl at 3.34–3.41 Å
   In (0.749, 0.375, 0.262): 7 Tl at 3.20–3.35 Å, 3 Na at 3.35 Å, 2 In at 3.41 Å
b) Fm-3m, 102.9 Å³ per formula unit, energy above the lowest 0 meV/atom; a = 7.439 Å
   Na (0.000, 0.500, 0.500): 8 Tl at 3.22 Å, 6 In at 3.72 Å
   Tl (0.250, 0.250, 0.250): 4 In at 3.22 Å, 4 Na at 3.22 Å
   In (0.500, 0.500, 0.500): 8 Tl at 3.22 Å, 6 Na at 3.72 Å